# Crystal structure (computed, machine-learned potential, ±3 kJ/mol per atom)

### Bi2Cl2O
Space group C2 (No. 5), 10 atoms in the conventional cell
Cell: a = 5.441 Å, b = 5.668 Å, c = 7.328 Å, β = 91.53 °
Bi ×4 at 0.1960 0.4048 0.6615; neighbours 2 O at 2.29–2.41 Å, 3 Cl at 2.78–3.27 Å
Cl ×4 at 0.2581 0.4812 0.1503; neighbours 3 Bi at 2.78–3.27 Å
O ×2 at 0.0000 0.7282 0.5000; neighbours 4 Bi at 2.29–2.41 Å
Volume 112.9 Å³ per formula unit, formation energy -396 kJ/mol